Mixtures of solids and their lowest-energy products at 0 K (computed, from a machine-learned potential)

AcCl3 + GeCl4: no products of lower energy found
PbBr2 + PdBr2: no products of lower energy found
PtI4 + LuI3: no products of lower energy found


Crystal structures of Ac3Er (±0.6 kcal/mol)

a) P6_3/mmc, 161.7 Å³ per formula unit, relative energy 0.0 kcal/mol; a = 7.772 Å, c = 6.181 Å
   Ac (0.340, 0.170, 0.750): 4 Er at 3.79–3.89 Å, 8 Ac at 3.80–3.97 Å
   Er (0.667, 0.333, 0.250): 12 Ac at 3.79–3.89 Å

b) I4/mmm, 160.0 Å³ per formula unit, relative energy 0.3 kcal/mol; a = 5.434 Å, c = 10.837 Å
   Ac (0.500, 0.000, 0.750): 4 Er at 3.84 Å, 8 Ac at 3.84 Å
   Ac (0.000, 0.000, 0.500): 8 Ac at 3.84 Å, 4 Er at 3.84 Å
   Er (0.500, 0.500, 0.500): 12 Ac at 3.84 Å


Relaxed crystal structure (±0.07 eV/atom)

Ac3Er
Space group P6_3/mmc (No. 194), 8 atoms in the conventional cell
Cell: a = 7.772 Å, c = 6.181 Å
Ac ×6 at 0.3403 0.1702 0.7500; neighbours 4 Er at 3.79–3.89 Å, 8 Ac at 3.80–3.97 Å
Er ×2 at 0.6667 0.3333 0.2500; neighbours 12 Ac at 3.79–3.89 Å
Volume 161.7 Å³ per formula unit, formation energy 0.050 eV/atom
Same arrangement of atoms: Y3Bi, Nd3Er, Sr3Yb, NaGd3


Relaxed crystal structures (±6 kJ/mol per atom)

### CaAcGa2
Space group Fm-3m (No. 225), 16 atoms in the conventional cell
Cell: a = 7.575 Å
Ca ×4 at 0.5000 0.5000 0.0000; neighbours 8 Ga at 3.28 Å, 6 Ac at 3.79 Å
Ac ×4 at 0.0000 0.0000 0.5000; neighbours 8 Ga at 3.28 Å, 6 Ca at 3.79 Å, 12 Ac at 5.36 Å
Ga ×8 at 0.7500 0.7500 0.2500; neighbours 4 Ac at 3.28 Å, 4 Ca at 3.28 Å
Volume 108.7 Å³ per formula unit, formation energy -180 kJ/mol

---

### CoH8C3N2O6
Space group Pna2_1 (No. 33), 80 atoms in the conventional cell
Cell: a = 8.568 Å, b = 7.712 Å, c = 11.425 Å
Co ×4 at 0.5289 0.0001 0.5109; neighbours 6 O at 2.09 Å
H ×4 at 0.5263 0.9231 0.7581; neighbours 1 C at 1.09 Å
H ×4 at 0.2651 0.2325 0.5609; neighbours 1 C at 1.09 Å
H ×4 at 0.3326 0.6873 0.5055; neighbours 1 C at 1.09 Å
H ×4 at 0.0709 0.9115 0.6800; neighbours 1 N at 1.03 Å
H ×4 at 0.0707 0.1275 0.7048; neighbours 1 N at 1.04 Å
H ×4 at 0.1481 0.9885 0.8044; neighbours 1 N at 1.04 Å
H ×4 at 0.9156 0.8973 0.8538; neighbours 1 N at 1.02 Å
H ×4 at 0.8997 0.1086 0.8436; neighbours 1 N at 1.02 Å
C ×4 at 0.5310 0.0647 0.7606; neighbours 1 H at 1.09 Å, 2 O at 1.26 Å
C ×4 at 0.3135 0.2914 0.4817; neighbours 1 H at 1.09 Å, 2 O at 1.25 Å
C ×4 at 0.2582 0.7785 0.5531; neighbours 1 H at 1.09 Å, 2 O at 1.25 Å
N ×4 at 0.9076 0.9973 0.7959; neighbours 2 H at 1.02 Å, 1 N at 1.44 Å
N ×4 at 0.0605 0.0064 0.7432; neighbours 3 H at 1.03 Å, 1 N at 1.44 Å
O ×4 at 0.5538 0.1441 0.6654; neighbours 1 C at 1.26 Å, 1 Co at 2.10 Å
O ×4 at 0.5132 0.1397 0.8572; neighbours 1 C at 1.26 Å, 1 Co at 2.09 Å
O ×4 at 0.4347 0.2266 0.4384; neighbours 1 C at 1.25 Å, 1 Co at 2.09 Å
O ×4 at 0.2435 0.4209 0.4392; neighbours 1 C at 1.26 Å, 1 Co at 2.10 Å
O ×4 at 0.3118 0.9252 0.5779; neighbours 1 C at 1.25 Å, 1 Co at 2.09 Å
O ×4 at 0.1217 0.7302 0.5797; neighbours 1 C at 1.26 Å, 1 Co at 2.10 Å
Volume 188.7 Å³ per formula unit, formation energy -1500 kJ/mol


Relaxed crystal structure (±1.5 kcal/mol per atom)

### AcH2
Space group Fm-3m (No. 225), 12 atoms in the conventional cell
Cell: a = 5.837 Å
Ac ×4 at 0.5000 0.0000 0.5000
H ×8 at 0.2500 0.7500 0.2500
Volume 49.7 Å³ per formula unit, formation energy -44 kcal/mol


Ac hydrides (±6 kJ/mol per atom of the compound)

| compound | H per Ac | formation energy per Ac (kJ/mol) | formation energy per H (kJ/mol) |
| --- | --- | --- | --- |
| AcH2 | 2.00 | -183 | -91 |
| AcH3 | 3.00 | -236 | -79 |

2 AcH2 + H2 -> 2 AcH3: -106 ± 40 kJ/mol, or -53 per H


Relaxed crystal structure (±0.9 kcal/mol per atom)

AcI3
Space group P6_3/mmc (No. 194), 8 atoms in the conventional cell
Cell: a = 10.494 Å, c = 4.379 Å
Ac ×2 at 0.3333 0.6667 0.7500
I ×6 at 0.2001 0.4002 0.2500
Volume 208.8 Å³ per formula unit, formation energy -153 kcal/mol


Crystal structures of Ac3I (±7 meV/atom)

a) I4/mmm, 159.1 Å³ per formula unit, energy above the lowest 0 meV/atom
   Ac: 4 I at 3.90 Å
   Ac: 4 I at 3.72 Å
   I: 12 Ac at 3.72–3.90 Å

b) P6_3/mmc, 157.1 Å³ per formula unit, energy above the lowest 5 meV/atom
   Ac: 4 I at 3.81 Å
   I: 12 Ac at 3.81 Å